## Mixtures of solids and their lowest-energy products at 0 K (calculated, from a machine-learned potential)

Tb2O3 + Rb: no products of lower energy found
GeF4 + Pd: no products of lower energy found
PdCl2 + Ba → Pd + BaCl2   −7.10 ± 0.08 eV
Tl2Te + EuTe: no products of lower energy found
LuBr3 + MnBr2: no products of lower energy found
Sb2Se3 + 2 Ga → 2 Sb + Ga2Se3   −2.32 ± 0.3 eV